Relaxed crystal structures (calculated, machine-learned potential, ±0.04 eV per atom)

### LiUBO5
Space group P2_1/c (No. 14), 32 atoms in the conventional cell
Cell: a = 5.748 Å, b = 10.529 Å, c = 6.818 Å, β = 105.21 °
Li ×4 at 0.9526 0.2696 0.8766; neighbours 4 O at 1.96–2.03 Å
U ×4 at 0.6005 0.9348 0.2715; neighbours 7 O at 1.80–2.40 Å
B ×4 at 0.2786 0.3526 0.7001; neighbours 3 O at 1.37 Å
O ×4 at 0.6404 0.9103 0.6132; neighbours 1 B at 1.38 Å, 2 U at 2.29–2.40 Å
O ×4 at 0.6482 0.1767 0.7858; neighbours 1 U at 1.81 Å, 1 Li at 1.96 Å
O ×4 at 0.1459 0.2568 0.1701; neighbours 1 B at 1.37 Å, 2 Li at 2.02 Å, 1 U at 2.34 Å
O ×4 at 0.3469 0.0848 0.0475; neighbours 1 B at 1.37 Å, 2 U at 2.28–2.40 Å
O ×4 at 0.1601 0.9494 0.6786; neighbours 1 U at 1.80 Å, 1 Li at 2.00 Å
Volume 99.5 Å³ per formula unit, formation energy -23.83 eV per formula unit

---

### Li2VBO4
Space group Pnma (No. 62), 32 atoms in the conventional cell
Cell: a = 10.768 Å, b = 5.827 Å, c = 4.513 Å
Li ×8 at 0.4201 0.9938 0.2052; neighbours 4 O at 1.84–1.97 Å
V ×4 at 0.1804 0.2500 0.2163; neighbours 5 O at 1.83–2.52 Å
B ×4 at 0.3384 0.2500 0.6783; neighbours 4 O at 1.48–1.51 Å
O ×8 at 0.4025 0.0385 0.7789; neighbours 1 B at 1.48 Å, 2 Li at 1.92–1.95 Å, 1 V at 1.92 Å
O ×4 at 0.3406 0.2500 0.3515; neighbours 1 B at 1.48 Å, 1 V at 1.83 Å, 2 Li at 1.84 Å
O ×4 at 0.7035 0.2500 0.7279; neighbours 1 B at 1.51 Å, 2 Li at 1.97 Å, 2 V at 2.02–2.52 Å
Volume 70.8 Å³ per formula unit, formation energy -19.76 eV per formula unit

---

### Li3V3B2O10
Space group P1 (No. 1), 36 atoms in the conventional cell
Cell: a = 2.936 Å, b = 9.157 Å, c = 11.954 Å, α = 88.69 °, β = 89.90 °, γ = 88.90 °
Li ×1 at 0.0004 0.0020 0.9995; neighbours 6 O at 2.06–2.12 Å
Li ×1 at 0.0121 0.0254 0.7254; neighbours 6 O at 1.95–2.30 Å
Li ×1 at 0.0096 0.4820 0.4937; neighbours 6 O at 1.97–2.23 Å
Li ×1 at 0.4984 0.5005 0.0000; neighbours 6 O at 2.03–2.08 Å
Li ×1 at 0.5234 0.2715 0.6156; neighbours 6 O at 1.97–2.29 Å
Li ×1 at 0.9888 0.9933 0.2823; neighbours 6 O at 1.95–2.12 Å
V ×1 at 0.4432 0.0055 0.5036; neighbours 6 O at 1.70–2.16 Å, 1 V at 2.86 Å
V ×1 at 0.4622 0.7683 0.8907; neighbours 6 O at 1.71–2.12 Å
V ×1 at 0.4994 0.7358 0.3883; neighbours 6 O at 1.93–2.08 Å, 1 V at 2.86 Å
V ×1 at 0.9963 0.4939 0.2166; neighbours 6 O at 1.88–2.08 Å
V ×1 at 0.0028 0.4989 0.7793; neighbours 6 O at 1.62–2.08 Å
V ×1 at 0.5392 0.2315 0.1096; neighbours 6 O at 1.72–2.09 Å
B ×1 at 0.4961 0.7691 0.1418; neighbours 3 O at 1.35–1.41 Å
B ×1 at 0.5000 0.7292 0.6319; neighbours 3 O at 1.35–1.45 Å
B ×1 at 0.5038 0.2678 0.3698; neighbours 3 O at 1.31–1.47 Å
B ×1 at 0.5043 0.2281 0.8561; neighbours 3 O at 1.32–1.45 Å
O ×1 at 0.0225 0.8847 0.8528; neighbours 2 V at 1.71–2.02 Å, 2 Li at 1.97–2.08 Å
O ×1 at 0.0017 0.8809 0.4322; neighbours 4 V at 1.95–2.16 Å, 1 Li at 2.05 Å
O ×1 at 0.5262 0.8757 0.6353; neighbours 1 B at 1.35 Å, 1 V at 1.96 Å, 2 Li at 2.29–2.30 Å
O ×1 at 0.4954 0.8403 0.2395; neighbours 1 B at 1.35 Å, 1 V at 2.00 Å, 2 Li at 2.09 Å
O ×1 at 0.5088 0.8428 0.0404; neighbours 1 B at 1.37 Å, 1 V at 1.94 Å, 2 Li at 2.12 Å
O ×1 at 0.4791 0.6483 0.5395; neighbours 1 B at 1.35 Å, 1 V at 1.96 Å, 2 Li at 2.15–2.23 Å
O ×1 at 0.4948 0.6522 0.7397; neighbours 1 B at 1.45 Å, 3 V at 2.08–2.12 Å
O ×1 at 0.4929 0.6149 0.1433; neighbours 1 B at 1.41 Å, 2 V at 2.02 Å, 1 Li at 2.03 Å
O ×1 at 0.9918 0.6251 0.9206; neighbours 3 V at 1.95–2.07 Å, 2 Li at 2.07 Å
O ×1 at 0.9936 0.6066 0.3458; neighbours 3 V at 1.88–1.99 Å, 1 Li at 2.08 Å
O ×1 at 0.0081 0.4161 0.6606; neighbours 1 V at 1.62 Å, 3 Li at 2.04–2.07 Å
O ×1 at 0.0057 0.3760 0.0783; neighbours 3 V at 1.95–2.06 Å, 2 Li at 2.07 Å
O ×1 at 0.5091 0.3869 0.8555; neighbours 1 B at 1.45 Å, 2 V at 2.00 Å, 1 Li at 2.04 Å
O ×1 at 0.5018 0.3436 0.2601; neighbours 1 B at 1.47 Å, 3 V at 2.06–2.09 Å
O ×1 at 0.5183 0.3468 0.4601; neighbours 1 B at 1.31 Å, 3 Li at 1.97 Å
O ×1 at 0.4867 0.1598 0.9606; neighbours 1 B at 1.39 Å, 1 V at 1.92 Å, 2 Li at 2.09–2.11 Å
O ×1 at 0.5090 0.1590 0.7609; neighbours 1 B at 1.32 Å, 3 Li at 1.95–2.00 Å
O ×1 at 0.4867 0.1183 0.3632; neighbours 1 B at 1.37 Å, 1 V at 1.96 Å, 2 Li at 2.10–2.12 Å
O ×1 at 0.0062 0.1038 0.5609; neighbours 2 V at 1.70–2.02 Å, 3 Li at 2.08–2.29 Å
O ×1 at 0.9818 0.1154 0.1467; neighbours 2 V at 1.72–2.01 Å, 2 Li at 1.95–2.06 Å
Volume 160.6 Å³ per formula unit, formation energy -45.92 eV per formula unit

---

### Li3VB5O10
Space group P-1 (No. 2), 38 atoms in the conventional cell
Cell: a = 6.795 Å, b = 7.181 Å, c = 9.084 Å, α = 99.47 °, β = 101.27 °, γ = 117.98 °
Li ×2 at 0.8115 0.3086 0.2378; neighbours 4 O at 1.89–2.44 Å
Li ×2 at 0.1592 0.2185 0.1645; neighbours 4 O at 1.98–2.41 Å
Li ×2 at 0.9681 0.7929 0.4696; neighbours 4 O at 1.85–2.19 Å
V ×2 at 0.7935 0.2631 0.8872; neighbours 6 O at 2.07–2.20 Å
B ×2 at 0.7115 0.9284 0.0902; neighbours 3 O at 1.31–1.40 Å
B ×2 at 0.5998 0.7792 0.3070; neighbours 4 O at 1.46–1.48 Å
B ×2 at 0.6534 0.8781 0.5968; neighbours 3 O at 1.32–1.40 Å
B ×2 at 0.7577 0.6309 0.1235; neighbours 3 O at 1.34–1.40 Å
B ×2 at 0.2825 0.5576 0.4169; neighbours 3 O at 1.32–1.41 Å
O ×2 at 0.8263 0.1183 0.0620; neighbours 1 B at 1.31 Å, 2 Li at 1.98 Å, 1 V at 2.07 Å
O ×2 at 0.7334 0.9221 0.4687; neighbours 2 B at 1.40–1.46 Å, 2 Li at 1.97–2.19 Å
O ×2 at 0.5919 0.9116 0.2003; neighbours 2 B at 1.39–1.48 Å, 1 V at 2.20 Å, 1 Li at 2.44 Å
O ×2 at 0.7920 0.9992 0.7422; neighbours 1 B at 1.32 Å, 1 Li at 2.02 Å, 1 V at 2.12 Å
O ×2 at 0.8474 0.5051 0.0882; neighbours 1 B at 1.34 Å, 1 Li at 2.08 Å, 2 V at 2.14 Å
O ×2 at 0.3539 0.6236 0.2897; neighbours 2 B at 1.41–1.47 Å, 1 V at 2.19 Å
O ×2 at 0.9144 0.6299 0.6104; neighbours 1 B at 1.32 Å, 3 Li at 1.85–2.41 Å
O ×2 at 0.2813 0.3361 0.7345; neighbours 2 B at 1.37–1.46 Å, 1 Li at 1.98 Å
O ×2 at 0.4293 0.6969 0.5672; neighbours 2 B at 1.39 Å
O ×2 at 0.2855 0.2585 0.9803; neighbours 2 B at 1.40 Å, 1 Li at 2.03 Å
Volume 183.4 Å³ per formula unit, formation energy -49.31 eV per formula unit


Relaxed crystal structure (±0.03 eV/atom)

### Li3VB2O6
Space group Pnma (No. 62), 48 atoms in the conventional cell
Cell: a = 8.826 Å, b = 6.183 Å, c = 7.830 Å
Li ×8 at 0.7529 0.9926 0.6125; neighbours 6 O at 2.02–2.24 Å
Li ×4 at 0.8533 0.2500 0.8633; neighbours 4 O at 1.92–1.99 Å
V ×4 at 0.8790 0.2500 0.3764; neighbours 6 O at 1.94–2.14 Å
B ×4 at 0.5868 0.2500 0.8575; neighbours 3 O at 1.37 Å
B ×4 at 0.0535 0.2500 0.1332; neighbours 3 O at 1.35–1.40 Å
O ×8 at 0.6708 0.0621 0.8538; neighbours 1 B at 1.38 Å, 1 V at 1.99 Å, 3 Li at 1.99–2.16 Å
O ×4 at 0.9315 0.2500 0.6294; neighbours 1 B at 1.37 Å, 3 Li at 1.96–2.24 Å, 1 V at 2.03 Å
O ×4 at 0.8995 0.2500 0.1035; neighbours 1 B at 1.38 Å, 3 Li at 1.92–2.02 Å, 1 V at 2.14 Å
O ×4 at 0.6628 0.2500 0.4872; neighbours 1 B at 1.35 Å, 2 Li at 2.03 Å, 1 V at 2.10 Å
O ×4 at 0.0900 0.2500 0.3070; neighbours 1 B at 1.40 Å, 1 V at 1.94 Å, 2 Li at 2.14 Å
Volume 106.8 Å³ per formula unit, formation energy -2.575 eV/atom